Crystal structures (calculated, from a machine-learned potential, ±3 kJ/mol per atom)

### CuNb4C2S4
Space group P3m1 (No. 156), 11 atoms in the conventional cell
Cell: a = 3.294 Å, c = 17.695 Å
Nb ×1 at 0.3333 0.6667 0.0543; neighbours 3 C at 2.21 Å, 3 S at 2.56 Å
Nb ×1 at 0.3333 0.6667 0.5753; neighbours 3 C at 2.23 Å, 3 S at 2.49 Å
Nb ×1 at 0.6667 0.3333 0.4434; neighbours 3 C at 2.23 Å, 3 S at 2.50 Å
Nb ×1 at 0.6667 0.3333 0.9239; neighbours 3 C at 2.23 Å, 3 S at 2.49 Å
Cu ×1 at 0.3333 0.6667 0.2279; neighbours 4 S at 2.19–2.34 Å
C ×1 at 0.0000 0.0000 0.9902; neighbours 6 Nb at 2.21–2.23 Å
C ×1 at 0.0000 0.0000 0.5090; neighbours 6 Nb at 2.23 Å
S ×1 at 0.3333 0.6667 0.3516; neighbours 1 Cu at 2.19 Å, 3 Nb at 2.50 Å
S ×1 at 0.3333 0.6667 0.8334; neighbours 3 Nb at 2.49 Å
S ×1 at 0.6667 0.3333 0.1512; neighbours 3 Cu at 2.34 Å, 3 Nb at 2.56 Å
S ×1 at 0.6667 0.3333 0.6659; neighbours 3 Nb at 2.49 Å
Volume 166.3 Å³ per formula unit, formation energy -991 kJ/mol

### CuPbNdC3O11
Space group Pna2_1 (No. 33), 68 atoms in the conventional cell
Cell: a = 6.387 Å, b = 18.321 Å, c = 7.419 Å
Nd ×4 at 0.4016 0.6914 0.4924; neighbours 10 O at 2.40–2.77 Å
Cu ×4 at 0.1778 0.5599 0.8119; neighbours 5 O at 1.77–2.39 Å
Pb ×4 at 0.1196 0.8615 0.0234; neighbours 8 O at 2.45–2.89 Å
C ×4 at 0.3962 0.8440 0.6529; neighbours 3 O at 1.26–1.29 Å
C ×4 at 0.6804 0.7876 0.1543; neighbours 3 O at 1.26–1.31 Å
C ×4 at 0.5345 0.5433 0.4449; neighbours 3 O at 1.26–1.31 Å
O ×4 at 0.4201 0.9018 0.7503; neighbours 1 C at 1.29 Å, 1 Cu at 1.85 Å, 1 Pb at 2.89 Å
O ×4 at 0.5324 0.8199 0.5448; neighbours 1 C at 1.26 Å, 2 Nd at 2.40–2.53 Å
O ×4 at 0.2238 0.8087 0.6706; neighbours 1 C at 1.28 Å, 2 Nd at 2.45–2.77 Å, 1 Pb at 2.87 Å
O ×4 at 0.7900 0.8450 0.1886; neighbours 1 C at 1.29 Å, 1 Pb at 2.45 Å, 1 Nd at 2.46 Å
O ×4 at 0.5821 0.7767 0.0097; neighbours 1 C at 1.26 Å, 1 Pb at 2.55 Å
O ×4 at 0.6813 0.7372 0.2801; neighbours 1 C at 1.31 Å, 2 Nd at 2.49–2.52 Å, 1 Pb at 2.66 Å
O ×4 at 0.3731 0.5575 0.5371; neighbours 1 C at 1.26 Å, 1 Cu at 2.39 Å, 1 Nd at 2.48 Å
O ×4 at 0.6343 0.5937 0.3654; neighbours 1 C at 1.27 Å, 1 Nd at 2.51 Å, 1 Pb at 2.67 Å
O ×4 at 0.5943 0.4750 0.4358; neighbours 1 C at 1.31 Å, 1 Cu at 1.84 Å, 1 Pb at 2.57 Å
O ×4 at 0.3247 0.6472 0.8070; neighbours 1 Cu at 1.85 Å, 1 Pb at 2.48 Å, 1 Nd at 2.52 Å
O ×4 at 0.5517 0.0260 0.8004; neighbours 1 Cu at 1.77 Å
Volume 217.0 Å³ per formula unit, formation energy -2424 kJ/mol

### Cu3NiC2O10
Space group P1 (No. 1), 32 atoms in the conventional cell
Cell: a = 2.918 Å, b = 8.984 Å, c = 11.926 Å, α = 89.33 °, β = 84.55 °, γ = 89.65 °
Cu ×1 at 0.9833 0.4998 0.0292; neighbours 5 O at 1.83–2.40 Å
Cu ×1 at 0.0034 0.9987 0.9680; neighbours 5 O at 1.87–2.46 Å
Cu ×1 at 0.0127 0.5066 0.4592; neighbours 6 O at 1.90–2.34 Å
Cu ×1 at 0.0127 0.0016 0.5383; neighbours 6 O at 1.84–2.36 Å
Cu ×1 at 0.5435 0.2661 0.8710; neighbours 6 O at 1.87–2.32 Å
Cu ×1 at 0.4367 0.7621 0.1310; neighbours 6 O at 1.86–2.35 Å
Ni ×1 at 0.4207 0.7403 0.6300; neighbours 6 O at 1.87–1.92 Å
Ni ×1 at 0.5962 0.2402 0.3709; neighbours 6 O at 1.87–1.91 Å
C ×1 at 0.6320 0.2275 0.1339; neighbours 3 O at 1.27–1.29 Å
C ×1 at 0.3741 0.7247 0.8651; neighbours 3 O at 1.26–1.32 Å
C ×1 at 0.4033 0.7731 0.3860; neighbours 3 O at 1.21–1.38 Å
C ×1 at 0.5902 0.2709 0.6116; neighbours 3 O at 1.21–1.34 Å
O ×1 at 0.5915 0.1521 0.0450; neighbours 1 C at 1.28 Å, 3 Cu at 2.00–2.46 Å
O ×1 at 0.3773 0.6447 0.9583; neighbours 1 C at 1.32 Å, 3 Cu at 1.88–2.40 Å
O ×1 at 0.4282 0.8424 0.4883; neighbours 1 C at 1.38 Å, 1 Ni at 1.91 Å, 2 Cu at 1.93–2.36 Å
O ×1 at 0.5679 0.3363 0.5104; neighbours 1 C at 1.34 Å, 1 Ni at 1.88 Å, 2 Cu at 2.06–2.34 Å
O ×1 at 0.6271 0.1571 0.2273; neighbours 1 C at 1.27 Å, 1 Ni at 1.87 Å
O ×1 at 0.3680 0.6528 0.7741; neighbours 1 C at 1.27 Å, 1 Ni at 1.87 Å
O ×1 at 0.3021 0.8496 0.3079; neighbours 1 C at 1.21 Å, 1 Cu at 2.26 Å
O ×1 at 0.5838 0.3500 0.6931; neighbours 1 C at 1.21 Å, 1 Cu at 2.24 Å
O ×1 at 0.6516 0.3711 0.1303; neighbours 1 C at 1.29 Å, 1 Cu at 1.87 Å
O ×1 at 0.4036 0.8645 0.8712; neighbours 1 C at 1.26 Å, 1 Cu at 1.98 Å
O ×1 at 0.4950 0.6339 0.3860; neighbours 1 C at 1.28 Å, 2 Cu at 1.95–2.14 Å
O ×1 at 0.5931 0.1257 0.6159; neighbours 1 C at 1.30 Å, 2 Cu at 1.84–2.31 Å
O ×1 at 0.0556 0.1374 0.8454; neighbours 3 Cu at 1.89–1.91 Å
O ×1 at 0.9329 0.6302 0.1514; neighbours 3 Cu at 1.88–1.90 Å
O ×1 at 0.9146 0.8689 0.6620; neighbours 2 Ni at 1.88–1.92 Å, 1 Cu at 1.89 Å
O ×1 at 0.1041 0.3657 0.3359; neighbours 2 Ni at 1.88–1.89 Å, 1 Cu at 1.95 Å
O ×1 at 0.0277 0.3899 0.9007; neighbours 3 Cu at 1.83–1.88 Å
O ×1 at 0.9474 0.8853 0.1005; neighbours 3 Cu at 1.86 Å
O ×1 at 0.9404 0.6173 0.5943; neighbours 2 Ni at 1.87–1.89 Å, 1 Cu at 1.90 Å
O ×1 at 0.0792 0.1137 0.4078; neighbours 1 Cu at 1.84 Å, 2 Ni at 1.89–1.91 Å
Volume 155.6 Å³ per formula unit, formation energy -1301 kJ/mol

### Cu27CO
Space group P1 (No. 1), 29 atoms in the conventional cell
Cell: a = 6.277 Å, b = 7.421 Å, c = 7.831 Å, α = 68.63 °, β = 88.76 °, γ = 84.27 °
Cu ×1 at 0.1119 0.7565 0.1505; neighbours 11 Cu at 2.45–2.75 Å
Cu ×1 at 0.9201 0.0421 0.9201; neighbours 1 O at 2.02 Å, 11 Cu at 2.31–3.24 Å
Cu ×1 at 0.3945 0.8622 0.2962; neighbours 1 C at 2.02 Å, 11 Cu at 2.42–2.82 Å
Cu ×1 at 0.1816 0.1295 0.6905; neighbours 12 Cu at 2.36–3.10 Å
Cu ×1 at 0.8249 0.3345 0.6236; neighbours 12 Cu at 2.47–2.72 Å
Cu ×1 at 0.5163 0.2318 0.8237; neighbours 1 C at 1.98 Å, 12 Cu at 2.47–2.77 Å
Cu ×1 at 0.1413 0.4487 0.4224; neighbours 12 Cu at 2.49–2.64 Å
Cu ×1 at 0.7820 0.6561 0.3560; neighbours 1 O at 2.24 Å, 11 Cu at 2.48–2.70 Å
Cu ×1 at 0.4575 0.5457 0.5575; neighbours 12 Cu at 2.49–2.62 Å
Cu ×1 at 0.0948 0.7575 0.4951; neighbours 11 Cu at 2.42–2.70 Å
Cu ×1 at 0.7629 0.9926 0.3957; neighbours 1 O at 2.06 Å, 10 Cu at 2.34–2.82 Å
Cu ×1 at 0.4170 0.8707 0.6073; neighbours 12 Cu at 2.45–2.72 Å
Cu ×1 at 0.2042 0.1356 0.0476; neighbours 11 Cu at 2.34–2.82 Å
Cu ×1 at 0.8233 0.3516 0.9646; neighbours 11 Cu at 2.46–2.72 Å
Cu ×1 at 0.4910 0.2484 0.1715; neighbours 1 C at 2.06 Å, 11 Cu at 2.42–2.80 Å
Cu ×1 at 0.1397 0.4378 0.7635; neighbours 13 Cu at 2.49–3.18 Å
Cu ×1 at 0.7748 0.6531 0.6796; neighbours 12 Cu at 2.44–2.68 Å
Cu ×1 at 0.4563 0.5547 0.8873; neighbours 12 Cu at 2.53–2.61 Å
Cu ×1 at 0.0980 0.7718 0.8116; neighbours 12 Cu at 2.49–2.66 Å
Cu ×1 at 0.7390 0.9754 0.7001; neighbours 11 Cu at 2.31–3.10 Å
Cu ×1 at 0.4191 0.8770 0.9360; neighbours 1 C at 2.02 Å, 12 Cu at 2.52–3.24 Å
Cu ×1 at 0.1508 0.1210 0.3755; neighbours 11 Cu at 2.50–2.68 Å
Cu ×1 at 0.8159 0.3499 0.2936; neighbours 11 Cu at 2.48–2.59 Å
Cu ×1 at 0.4926 0.2342 0.4914; neighbours 12 Cu at 2.45–2.67 Å
Cu ×1 at 0.1335 0.4508 0.0935; neighbours 12 Cu at 2.46–2.63 Å
Cu ×1 at 0.7807 0.6683 0.0068; neighbours 12 Cu at 2.48–2.83 Å
Cu ×1 at 0.4647 0.5573 0.2192; neighbours 12 Cu at 2.44–2.63 Å
C ×1 at 0.5466 0.0268 0.0722; neighbours 1 O at 1.33 Å, 4 Cu at 1.98–2.06 Å
O ×1 at 0.7404 0.9583 0.1472; neighbours 1 C at 1.33 Å, 3 Cu at 2.02–2.24 Å
Volume 338.0 Å³ per formula unit, formation energy 337 kJ/mol

### CuC2O8
Space group P-1 (No. 2), 22 atoms in the conventional cell
Cell: a = 4.400 Å, b = 6.792 Å, c = 11.718 Å, α = 89.95 °, β = 80.67 °, γ = 89.93 °
Cu ×1 at 0.5000 0.5000 0.5000; neighbours 2 O at 1.84 Å
Cu ×1 at 0.0000 0.0000 0.0000; neighbours 2 O at 1.84 Å
C ×2 at 0.9946 0.6601 0.2511; neighbours 2 O at 1.16 Å
C ×2 at 0.4963 0.1603 0.2487; neighbours 2 O at 1.16 Å
O ×2 at 0.7779 0.5601 0.2658; neighbours 1 C at 1.16 Å
O ×2 at 0.7123 0.0593 0.2364; neighbours 1 C at 1.16 Å
O ×2 at 0.1108 0.5543 0.4689; neighbours 1 O at 1.34 Å, 1 Cu at 1.84 Å
O ×2 at 0.3890 0.0553 0.0304; neighbours 1 O at 1.34 Å, 1 Cu at 1.84 Å
O ×2 at 0.2095 0.7608 0.2343; neighbours 1 C at 1.16 Å
O ×2 at 0.2821 0.2621 0.2632; neighbours 1 C at 1.16 Å
O ×2 at 0.1353 0.0127 0.5002; neighbours 1 O at 1.20 Å
O ×2 at 0.3648 0.5121 0.9983; neighbours 1 O at 1.21 Å
Volume 172.8 Å³ per formula unit, formation energy -807 kJ/mol

### CuCO3
Space group P1 (No. 1), 45 atoms in the conventional cell
Cell: a = 3.466 Å, b = 12.630 Å, c = 12.805 Å, α = 60.80 °, β = 82.97 °, γ = 86.12 °
Cu ×1 at 0.0552 0.7884 0.7612; neighbours 5 O at 1.90–2.21 Å
Cu ×1 at 0.1548 0.3864 0.7951; neighbours 5 O at 1.90–2.27 Å
Cu ×1 at 0.8881 0.1090 0.7769; neighbours 5 O at 1.91–2.32 Å
Cu ×1 at 0.8872 0.7132 0.5017; neighbours 5 O at 1.90–2.16 Å
Cu ×1 at 0.3161 0.4445 0.3813; neighbours 4 O at 1.89–2.07 Å
Cu ×1 at 0.1865 0.1137 0.4418; neighbours 5 O at 1.91–2.40 Å
Cu ×1 at 0.6337 0.8447 0.1051; neighbours 4 O at 1.87–2.08 Å
Cu ×1 at 0.8821 0.4831 0.0651; neighbours 5 O at 1.89–2.35 Å
Cu ×1 at 0.0318 0.1216 0.1516; neighbours 5 O at 1.91–2.25 Å
C ×1 at 0.8327 0.7336 0.9677; neighbours 3 O at 1.26–1.31 Å
C ×1 at 0.0111 0.5978 0.7118; neighbours 3 O at 1.25–1.29 Å
C ×1 at 0.9986 0.9604 0.3993; neighbours 3 O at 1.25–1.33 Å
C ×1 at 0.1480 0.3029 0.6276; neighbours 3 O at 1.26–1.33 Å
C ×1 at 0.5222 0.0024 0.6629; neighbours 3 O at 1.29 Å
C ×1 at 0.4785 0.6699 0.3448; neighbours 3 O at 1.27–1.30 Å
C ×1 at 0.1060 0.3616 0.2649; neighbours 3 O at 1.25–1.30 Å
C ×1 at 0.8812 0.0445 0.0224; neighbours 3 O at 1.25–1.29 Å
C ×1 at 0.5179 0.3260 0.0054; neighbours 3 O at 1.28–1.30 Å
O ×1 at 0.8187 0.0038 0.9509; neighbours 1 C at 1.29 Å, 2 Cu at 1.95–2.08 Å
O ×1 at 0.9887 0.8312 0.8856; neighbours 1 C at 1.27 Å, 1 Cu at 1.90 Å
O ×1 at 0.8456 0.6454 0.9411; neighbours 1 C at 1.31 Å, 2 Cu at 1.89–2.19 Å
O ×1 at 0.5263 0.8908 0.6854; neighbours 1 C at 1.29 Å, 2 Cu at 1.99–2.21 Å
O ×1 at 0.5692 0.3236 0.9052; neighbours 1 C at 1.29 Å, 2 Cu at 1.98–2.27 Å
O ×1 at 0.1330 0.5282 0.8118; neighbours 1 C at 1.25 Å, 1 Cu at 1.90 Å
O ×1 at 0.0124 0.7142 0.6624; neighbours 1 C at 1.29 Å, 2 Cu at 1.93–2.16 Å
O ×1 at 0.0849 0.1343 0.9945; neighbours 1 C at 1.25 Å, 1 Cu at 1.93 Å
O ×1 at 0.1534 0.9453 0.4904; neighbours 1 C at 1.27 Å, 1 Cu at 1.91 Å
O ×1 at 0.1708 0.2682 0.7426; neighbours 1 C at 1.33 Å, 2 Cu at 1.91–2.12 Å
O ×1 at 0.8957 0.5525 0.6496; neighbours 1 C at 1.29 Å, 2 Cu at 1.99–2.24 Å
O ×1 at 0.2990 0.4003 0.5459; neighbours 1 C at 1.26 Å, 1 Cu at 1.89 Å
O ×1 at 0.8760 0.8793 0.3830; neighbours 1 C at 1.25 Å, 1 Cu at 1.90 Å
O ×1 at 0.9679 0.2290 0.6116; neighbours 1 C at 1.26 Å, 1 Cu at 1.91 Å
O ×1 at 0.4871 0.0261 0.7507; neighbours 1 C at 1.29 Å, 2 Cu at 1.95–2.32 Å
O ×1 at 0.4413 0.6708 0.4465; neighbours 1 C at 1.30 Å, 2 Cu at 1.98–2.09 Å
O ×1 at 0.5589 0.0891 0.5537; neighbours 1 C at 1.29 Å, 2 Cu at 1.94–2.40 Å
O ×1 at 0.6452 0.5795 0.3376; neighbours 1 C at 1.28 Å, 1 Cu at 1.92 Å
O ×1 at 0.3379 0.7593 0.2553; neighbours 1 C at 1.27 Å, 1 Cu at 1.89 Å
O ×1 at 0.7355 0.9797 0.1329; neighbours 1 C at 1.29 Å, 2 Cu at 1.96–2.25 Å
O ×1 at 0.1832 0.2905 0.3746; neighbours 1 C at 1.30 Å, 2 Cu at 1.96–2.07 Å
O ×1 at 0.2127 0.4729 0.2197; neighbours 1 C at 1.29 Å, 2 Cu at 1.99–2.35 Å
O ×1 at 0.9212 0.3302 0.2063; neighbours 1 C at 1.25 Å, 1 Cu at 1.91 Å
O ×1 at 0.6693 0.7182 0.0677; neighbours 1 C at 1.26 Å, 1 Cu at 1.87 Å
O ×1 at 0.9683 0.0770 0.3178; neighbours 1 C at 1.33 Å, 2 Cu at 1.91–2.09 Å
O ×1 at 0.4920 0.4273 0.0062; neighbours 1 C at 1.28 Å, 2 Cu at 1.95–2.34 Å
O ×1 at 0.4958 0.2253 0.1064; neighbours 1 C at 1.30 Å, 2 Cu at 1.99–2.17 Å
Volume 54.0 Å³ per formula unit, formation energy -546 kJ/mol

### Cu2CO5
Space group P2_1/c (No. 14), 32 atoms in the conventional cell
Cell: a = 2.946 Å, b = 12.363 Å, c = 8.744 Å, β = 94.89 °
Cu ×4 at 0.6140 0.2229 0.9822; neighbours 6 O at 1.85–2.35 Å
Cu ×4 at 0.1216 0.1156 0.2489; neighbours 6 O at 1.85–2.26 Å
C ×4 at 0.0298 0.3670 0.2130; neighbours 3 O at 1.22–1.32 Å
O ×4 at 0.1940 0.3602 0.3567; neighbours 1 C at 1.31 Å, 2 Cu at 1.89–2.35 Å
O ×4 at 0.0590 0.2781 0.1307; neighbours 1 C at 1.32 Å, 3 Cu at 1.89–2.28 Å
O ×4 at 0.8402 0.4491 0.1631; neighbours 1 C at 1.22 Å, 1 Cu at 2.20 Å
O ×4 at 0.6382 0.1485 0.3756; neighbours 3 Cu at 1.85–1.92 Å
O ×4 at 0.6008 0.0995 0.1117; neighbours 3 Cu at 1.88–1.94 Å
Volume 79.3 Å³ per formula unit, formation energy -563 kJ/mol

### Cu3C2O8
Space group P2_1/c (No. 14), 26 atoms in the conventional cell
Cell: a = 4.940 Å, b = 5.572 Å, c = 10.365 Å, β = 96.94 °
Cu ×2 at 0.5000 0.5000 0.0000; neighbours 4 O at 1.92 Å
Cu ×4 at 0.7425 0.0051 0.0828; neighbours 5 O at 1.81–2.47 Å
C ×4 at 0.8240 0.8118 0.3186; neighbours 3 O at 1.27–1.30 Å
O ×4 at 0.5626 0.3253 0.4497; neighbours 3 Cu at 1.81–1.92 Å
O ×4 at 0.6024 0.9168 0.3327; neighbours 1 C at 1.27 Å, 1 Cu at 1.92 Å
O ×4 at 0.9667 0.7160 0.4185; neighbours 1 C at 1.30 Å, 2 Cu at 1.86–2.47 Å
O ×4 at 0.9139 0.8008 0.2078; neighbours 1 C at 1.28 Å, 1 Cu at 1.85 Å
Volume 141.6 Å³ per formula unit, formation energy -1272 kJ/mol